## Relaxed crystal structures (calculated, ±0.03 eV per atom)

PbFe3P3O13
Space group P2_1/m (No. 11), 40 atoms in the conventional cell
Cell: a = 7.530 Å, b = 6.346 Å, c = 10.357 Å, β = 100.15 °
Fe ×2 at 0.3489 0.7500 0.1964; neighbours 6 O at 1.86–2.26 Å
Fe ×2 at 0.0000 0.5000 0.0000; neighbours 6 O at 1.98–2.11 Å
Fe ×2 at 0.2143 0.2500 0.5593; neighbours 5 O at 1.88–1.99 Å
P ×2 at 0.6855 0.7500 0.1136; neighbours 4 O at 1.53–1.55 Å
P ×2 at 0.2553 0.2500 0.2372; neighbours 4 O at 1.51–1.56 Å
P ×2 at 0.2174 0.7500 0.4787; neighbours 4 O at 1.51–1.54 Å
Pb ×2 at 0.3341 0.7500 0.7990; neighbours 7 O at 2.52–2.63 Å
O ×4 at 0.2521 0.5575 0.5710; neighbours 1 P at 1.54 Å, 1 Fe at 1.97 Å, 1 Pb at 2.63 Å
O ×4 at 0.7897 0.5530 0.0869; neighbours 1 P at 1.53 Å, 1 Fe at 1.98 Å, 1 Pb at 2.52 Å
O ×2 at 0.2050 0.2500 0.3722; neighbours 1 P at 1.51 Å, 1 Fe at 1.93 Å
O ×4 at 0.3708 0.4389 0.2113; neighbours 1 P at 1.53 Å, 1 Fe at 1.98 Å, 1 Pb at 2.54 Å
O ×2 at 0.0216 0.7500 0.4057; neighbours 1 P at 1.53 Å, 1 Fe at 1.88 Å
O ×2 at 0.1218 0.7500 0.0906; neighbours 3 Fe at 1.86–1.98 Å
O ×2 at 0.0790 0.2500 0.1325; neighbours 1 P at 1.56 Å, 2 Fe at 2.11 Å
O ×2 at 0.6518 0.7500 0.2568; neighbours 1 P at 1.55 Å, 2 Fe at 1.99–2.26 Å
O ×2 at 0.4908 0.7500 0.0394; neighbours 1 P at 1.53 Å, 1 Fe at 2.10 Å, 1 Pb at 2.56 Å
O ×2 at 0.3467 0.7500 0.3827; neighbours 1 P at 1.51 Å, 1 Fe at 1.93 Å
Volume 243.6 Å³ per formula unit, formation energy -43.14 eV per formula unit

PbFe2P4O14
Space group P-1 (No. 2), 21 atoms in the conventional cell
Cell: a = 4.781 Å, b = 7.105 Å, c = 7.823 Å, α = 89.78 °, β = 87.76 °, γ = 73.18 °
Fe ×1 at 0.0000 0.0000 0.5000; neighbours 6 O at 1.94–2.08 Å
Fe ×1 at 0.5000 0.5000 0.0000; neighbours 6 O at 1.95–2.06 Å
P ×2 at 0.3821 0.2307 0.7015; neighbours 4 O at 1.49–1.60 Å
P ×2 at 0.9633 0.6193 0.7528; neighbours 4 O at 1.50–1.58 Å
Pb ×1 at 0.0000 0.0000 0.0000; neighbours 6 O at 2.49–2.75 Å
O ×2 at 0.4863 0.2429 0.8839; neighbours 1 P at 1.54 Å, 1 Fe at 2.06 Å, 1 Pb at 2.75 Å
O ×2 at 0.1816 0.0974 0.7064; neighbours 1 P at 1.53 Å, 1 Fe at 2.08 Å, 1 Pb at 2.59 Å
O ×2 at 0.6212 0.1801 0.5668; neighbours 1 P at 1.49 Å, 1 Fe at 1.94 Å
O ×2 at 0.3124 0.4364 0.2087; neighbours 1 P at 1.50 Å, 1 Fe at 1.95 Å
O ×2 at 0.8860 0.3532 0.0827; neighbours 1 P at 1.54 Å, 1 Fe at 1.97 Å, 1 Pb at 2.49 Å
O ×2 at 0.0911 0.1960 0.3495; neighbours 1 P at 1.50 Å, 1 Fe at 1.95 Å
O ×2 at 0.8110 0.5543 0.3504; neighbours 2 P at 1.58–1.60 Å
Volume 254.2 Å³ per formula unit, formation energy -47.45 eV per formula unit

Pr2FeP2O
Space group Pmmm (No. 47), 6 atoms in the conventional cell
Cell: a = 3.493 Å, b = 3.790 Å, c = 8.743 Å
Pr ×2 at 0.0000 0.5000 0.1950; neighbours 2 O at 2.44 Å, 4 P at 2.92 Å, 2 Fe at 3.19 Å
Fe ×1 at 0.5000 0.5000 0.5000; neighbours 4 P at 2.29 Å, 4 Pr at 3.19 Å, 2 Fe at 3.49 Å
P ×2 at 0.5000 0.0000 0.6475; neighbours 2 Fe at 2.29 Å, 4 Pr at 2.92 Å
O ×1 at 0.5000 0.5000 0.0000; neighbours 4 Pr at 2.44 Å
Volume 115.7 Å³ per formula unit, formation energy -8.58 eV per formula unit

Rb2Fe2P3O12
Space group P1 (No. 1), 76 atoms in the conventional cell
Cell: a = 9.821 Å, b = 9.824 Å, c = 9.852 Å, α = 89.87 °, β = 89.73 °, γ = 89.82 °
Rb: neighbours 15 O at 2.83–3.69 Å
Fe: neighbours 6 O at 1.83–2.05 Å
P: neighbours 4 O at 1.50–1.61 Å
O: neighbours 1 P at 1.50–1.61 Å, 1 Fe at 1.83–2.05 Å, 2 to 3 Rb at 2.83–3.69 Å
Volume 237.7 Å³ per formula unit, formation energy -43.01 eV per formula unit